## Relaxed crystal structure (calculated, ±0.05 eV per atom)

GaZr2N3
Space group C2/c (No. 15), 48 atoms in the conventional cell
Cell: a = 6.176 Å, b = 10.534 Å, c = 10.173 Å, β = 101.97 °
Zr ×8 at 0.2627 0.8795 0.2973
Zr ×8 at 0.3978 0.6227 0.0619
Ga ×8 at 0.4607 0.1043 0.1176
N ×4 at 0.5000 0.2504 0.2500
N ×8 at 0.3888 0.8234 0.1074
N ×8 at 0.1863 0.9108 0.4960
N ×4 at 0.5000 0.5264 0.2500
Volume 80.9 Å³ per formula unit, formation energy -6.40 eV per formula unit